## Relaxed crystal structures (computed, ±0.05 eV/atom)

Na10In4Si7Ge4S5O48
Space group P1 (No. 1), 234 atoms in the conventional cell
Cell: a = 8.877 Å, b = 14.961 Å, c = 22.144 Å, α = 95.85 °, β = 90.91 °, γ = 92.12 °
Na: neighbours 5 to 9 O at 2.17–3.02 Å
In: neighbours 5 to 6 O at 2.02–2.59 Å
Si: neighbours 4 O at 1.56–1.73 Å
Ge: neighbours 4 to 6 O at 1.71–2.06 Å
S: neighbours 4 O at 1.42–1.54 Å
O: neighbours 0 to 1 S at 1.42–1.54 Å, 0 to 1 In at 2.02–2.59 Å, 0 to 3 Na at 2.17–3.02 Å, 0 to 1 Si at 1.56–1.73 Å, 0 to 1 Ge at 1.71–2.06 Å
Volume 974.3 Å³ per formula unit, formation energy -2.203 eV/atom

Na2In2GeSe6
Space group Cc (No. 9), 44 atoms in the conventional cell
Cell: a = 12.666 Å, b = 8.088 Å, c = 12.743 Å, β = 108.90 °
Na ×4 at 0.7607 0.4239 0.9933; neighbours 5 Se at 2.86–3.18 Å
Na ×4 at 0.0428 0.3092 0.8269; neighbours 4 Se at 2.84–3.07 Å
In ×4 at 0.4108 0.4339 0.9873; neighbours 4 Se at 2.57–2.61 Å
In ×4 at 0.2265 0.4219 0.1821; neighbours 4 Se at 2.56–2.61 Å
Ge ×4 at 0.9719 0.2243 0.2396; neighbours 4 Se at 2.34–2.36 Å
Se ×4 at 0.5518 0.4938 0.1845; neighbours 1 Ge at 2.34 Å, 1 In at 2.61 Å, 1 Na at 3.07 Å
Se ×4 at 0.0480 0.7415 0.9315; neighbours 1 Ge at 2.34 Å, 1 In at 2.60 Å, 1 Na at 2.95 Å
Se ×4 at 0.8478 0.1971 0.8693; neighbours 2 In at 2.57 Å, 2 Na at 2.84–2.86 Å
Se ×4 at 0.2443 0.2752 0.0109; neighbours 2 In at 2.56 Å, 2 Na at 2.86 Å
Se ×4 at 0.0133 0.4583 0.1493; neighbours 1 Ge at 2.36 Å, 1 In at 2.61 Å, 2 Na at 2.87–3.18 Å
Se ×4 at 0.7771 0.2340 0.1935; neighbours 1 Ge at 2.34 Å, 1 In at 2.60 Å, 1 Na at 2.93 Å
Volume 308.8 Å³ per formula unit, formation energy -0.830 eV/atom

Nd2InGe2
Space group P4/mbm (No. 127), 10 atoms in the conventional cell
Cell: a = 7.383 Å, c = 4.344 Å
Nd ×4 at 0.3218 0.8218 0.5000; neighbours 6 Ge at 3.02–3.13 Å, 4 In at 3.48 Å, 7 Nd at 3.72–4.34 Å
In ×2 at 0.0000 0.0000 0.0000; neighbours 4 Ge at 2.94 Å, 8 Nd at 3.48 Å
Ge ×4 at 0.3793 0.1207 0.0000; neighbours 1 Ge at 2.52 Å, 2 In at 2.94 Å, 6 Nd at 3.02–3.13 Å
Volume 118.4 Å³ per formula unit, formation energy -0.876 eV/atom

Nd7Ni5In6Ge3
Space group P-6 (No. 174), 21 atoms in the conventional cell
Cell: a = 11.265 Å, c = 4.109 Å
Nd ×3 at 0.0461 0.4172 0.5000; neighbours 3 Ni at 2.93–3.05 Å, 2 Ge at 3.06 Å, 6 In at 3.31–3.40 Å, 6 Nd at 3.81–4.11 Å
Nd ×3 at 0.2874 0.2594 0.5000; neighbours 3 Ni at 2.98–3.09 Å, 2 Ge at 3.04 Å, 6 In at 3.27–3.43 Å, 6 Nd at 3.81–4.11 Å
Nd ×1 at 0.6667 0.3333 0.5000; neighbours 6 Ge at 3.09 Å, 6 Ni at 3.21 Å, 8 Nd at 3.89–4.11 Å
In ×3 at 0.1821 0.6833 0.0000; neighbours 3 Ni at 2.67–2.73 Å, 3 In at 3.13–3.53 Å, 6 Nd at 3.27–3.40 Å
In ×3 at 0.1486 0.9783 0.0000; neighbours 2 Ni at 2.74 Å, 1 Ge at 2.86 Å, 3 In at 3.13–3.53 Å, 6 Nd at 3.34–3.43 Å
Ni ×1 at 0.3333 0.6667 0.5000; neighbours 6 In at 2.73 Å, 3 Nd at 3.05 Å
Ni ×1 at 0.0000 0.0000 0.5000; neighbours 6 In at 2.74 Å, 3 Nd at 3.09 Å
Ni ×3 at 0.5011 0.4163 0.0000; neighbours 2 Ge at 2.39 Å, 1 In at 2.67 Å, 6 Nd at 2.93–3.21 Å
Ge ×3 at 0.8215 0.2551 0.0000; neighbours 2 Ni at 2.39 Å, 1 In at 2.86 Å, 6 Nd at 3.04–3.09 Å
Volume 451.5 Å³ per formula unit, formation energy -0.727 eV/atom

Pr7Ni5In6Ge3
Space group P-6 (No. 174), 21 atoms in the conventional cell
Cell: a = 11.299 Å, c = 4.137 Å
Pr ×1 at 0.0000 0.0000 0.5000; neighbours 6 Ge at 3.11 Å, 6 Ni at 3.23 Å, 8 Pr at 3.90–4.14 Å
Pr ×3 at 0.3795 0.0833 0.5000; neighbours 3 Ni at 2.95–3.06 Å, 2 Ge at 3.07 Å, 6 In at 3.32–3.42 Å, 6 Pr at 3.83–4.14 Å
Pr ×3 at 0.6203 0.9266 0.5000; neighbours 3 Ni at 3.00–3.10 Å, 2 Ge at 3.06 Å, 6 In at 3.29–3.44 Å, 6 Pr at 3.83–4.14 Å
In ×3 at 0.5159 0.3491 0.0000; neighbours 3 Ni at 2.68–2.74 Å, 2 In at 3.12 Å, 6 Pr at 3.29–3.42 Å
In ×3 at 0.4815 0.6458 0.0000; neighbours 2 Ni at 2.74 Å, 1 Ge at 2.86 Å, 2 In at 3.12 Å, 6 Pr at 3.36–3.44 Å
Ni ×1 at 0.6667 0.3333 0.5000; neighbours 6 In at 2.74 Å, 3 Pr at 3.06 Å
Ni ×1 at 0.3333 0.6667 0.5000; neighbours 6 In at 2.74 Å, 3 Pr at 3.10 Å
Ni ×3 at 0.8349 0.0835 0.0000; neighbours 2 Ge at 2.40 Å, 1 In at 2.68 Å, 6 Pr at 2.95–3.23 Å
Ge ×3 at 0.1545 0.9211 0.0000; neighbours 2 Ni at 2.40 Å, 1 In at 2.86 Å, 6 Pr at 3.06–3.11 Å
Volume 457.4 Å³ per formula unit, formation energy -0.725 eV/atom

InGePS2O12
Space group Cc (No. 9), 204 atoms in the conventional cell
Cell: a = 13.889 Å, b = 7.979 Å, c = 23.405 Å, β = 90.44 °
In ×4 at 0.0022 0.0147 0.6485; neighbours 6 O at 2.02–2.19 Å
In ×4 at 0.1689 0.5030 0.3148; neighbours 6 O at 2.03–2.19 Å
In ×4 at 0.3251 0.9946 0.9821; neighbours 6 O at 2.03–2.19 Å
Ge ×4 at 0.4994 0.4958 0.3442; neighbours 6 O at 1.78–1.94 Å
Ge ×4 at 0.1658 0.4926 0.0108; neighbours 6 O at 1.79–1.92 Å
Ge ×4 at 0.3336 0.0205 0.6775; neighbours 6 O at 1.78–1.94 Å
P ×4 at 0.3673 0.3469 0.7485; neighbours 4 O at 1.50–1.57 Å
P ×4 at 0.1514 0.7881 0.4153; neighbours 4 O at 1.50–1.56 Å
P ×4 at 0.1937 0.8241 0.0834; neighbours 4 O at 1.50–1.56 Å
S ×4 at 0.4862 0.7976 0.7500; neighbours 4 O at 1.45–1.49 Å
S ×4 at 0.1548 0.8848 0.7517; neighbours 4 O at 1.45–1.49 Å
S ×4 at 0.0287 0.3340 0.4179; neighbours 4 O at 1.45–1.50 Å
S ×4 at 0.3158 0.3791 0.4169; neighbours 4 O at 1.45–1.49 Å
S ×4 at 0.3174 0.2756 0.0839; neighbours 4 O at 1.45–1.50 Å
S ×4 at 0.4836 0.8701 0.0829; neighbours 4 O at 1.45–1.50 Å
O ×4 at 0.0467 0.2026 0.7116; neighbours 1 S at 1.45 Å, 1 In at 2.19 Å
O ×4 at 0.3942 0.4762 0.7047; neighbours 1 P at 1.50 Å, 1 In at 2.03 Å
O ×4 at 0.0837 0.8569 0.7072; neighbours 1 S at 1.45 Å, 1 In at 2.17 Å
O ×4 at 0.4544 0.3068 0.2993; neighbours 1 S at 1.49 Å, 1 Ge at 1.94 Å
O ×4 at 0.1158 0.0203 0.3015; neighbours 1 S at 1.49 Å, 1 Ge at 1.92 Å
O ×4 at 0.4381 0.6475 0.3009; neighbours 1 P at 1.57 Å, 1 Ge at 1.79 Å
O ×4 at 0.2040 0.6853 0.3719; neighbours 1 P at 1.50 Å, 1 In at 2.03 Å
O ×4 at 0.0511 0.4554 0.3741; neighbours 1 S at 1.45 Å, 1 In at 2.19 Å
O ×4 at 0.2385 0.3388 0.3772; neighbours 1 S at 1.45 Å, 1 In at 2.18 Å
O ×4 at 0.1216 0.3211 0.9678; neighbours 1 P at 1.56 Å, 1 Ge at 1.80 Å
O ×4 at 0.2807 0.5208 0.9665; neighbours 1 S at 1.49 Å, 1 Ge at 1.92 Å
O ×4 at 0.0971 0.6566 0.9677; neighbours 1 S at 1.50 Å, 1 Ge at 1.90 Å
O ×4 at 0.3723 0.1794 0.0426; neighbours 1 S at 1.45 Å, 1 In at 2.14 Å
O ×4 at 0.2174 0.9564 0.0402; neighbours 1 P at 1.50 Å, 1 In at 2.05 Å
O ×4 at 0.4095 0.8378 0.0405; neighbours 1 S at 1.45 Å, 1 In at 2.19 Å
O ×4 at 0.2888 0.8289 0.6341; neighbours 1 S at 1.50 Å, 1 Ge at 1.94 Å
O ×4 at 0.4462 0.0301 0.6320; neighbours 1 S at 1.50 Å, 1 Ge at 1.90 Å
O ×4 at 0.2632 0.1662 0.6361; neighbours 1 P at 1.56 Å, 1 Ge at 1.80 Å
O ×4 at 0.3736 0.5799 0.6007; neighbours 1 S at 1.45 Å, 1 In at 2.16 Å
O ×4 at 0.0252 0.7869 0.6020; neighbours 1 S at 1.45 Å, 1 In at 2.14 Å
O ×4 at 0.0898 0.1600 0.6011; neighbours 1 P at 1.51 Å, 1 In at 2.02 Å
O ×4 at 0.0529 0.8462 0.3914; neighbours 1 P at 1.55 Å, 1 Ge at 1.78 Å
O ×4 at 0.0439 0.1620 0.3968; neighbours 1 S at 1.47 Å, 1 Ge at 1.91 Å
O ×4 at 0.3865 0.4900 0.3898; neighbours 1 S at 1.47 Å, 1 Ge at 1.90 Å
O ×4 at 0.0385 0.5545 0.2693; neighbours 1 S at 1.46 Å, 1 In at 2.13 Å
O ×4 at 0.1940 0.2751 0.2700; neighbours 1 S at 1.45 Å, 1 In at 2.13 Å
O ×4 at 0.2640 0.6292 0.2648; neighbours 1 P at 1.50 Å, 1 In at 2.04 Å
O ×4 at 0.2243 0.3275 0.0588; neighbours 1 S at 1.47 Å, 1 Ge at 1.91 Å
O ×4 at 0.2131 0.6479 0.0589; neighbours 1 P at 1.54 Å, 1 Ge at 1.79 Å
O ×4 at 0.0586 0.4813 0.0600; neighbours 1 S at 1.47 Å, 1 Ge at 1.89 Å
O ×4 at 0.2125 0.0638 0.9317; neighbours 1 P at 1.50 Å, 1 In at 2.03 Å
O ×4 at 0.3620 0.7749 0.9357; neighbours 1 S at 1.45 Å, 1 In at 2.13 Å
O ×4 at 0.4303 0.1425 0.9367; neighbours 1 S at 1.45 Å, 1 In at 2.16 Å
O ×4 at 0.3955 0.8467 0.7213; neighbours 1 S at 1.48 Å, 1 Ge at 1.92 Å
O ×4 at 0.3857 0.1688 0.7256; neighbours 1 P at 1.54 Å, 1 Ge at 1.78 Å
O ×4 at 0.2325 0.9943 0.7310; neighbours 1 S at 1.47 Å, 1 Ge at 1.90 Å
Volume 216.1 Å³ per formula unit, formation energy -1.821 eV/atom

## Relaxed crystal structure (±0.03 eV/atom)

In6PtGe2O9
Space group Fm-3m (No. 225), 72 atoms in the conventional cell
Cell: a = 10.018 Å
In ×24 at 0.5000 0.5000 0.7614; neighbours 5 O at 2.30–2.39 Å
Ge ×8 at 0.2500 0.7500 0.2500; neighbours 4 O at 1.75 Å
Pt ×4 at 0.5000 0.0000 0.0000
O ×4 at 0.0000 0.0000 0.0000; neighbours 6 In at 2.39 Å
O ×32 at 0.3508 0.6492 0.8508; neighbours 1 Ge at 1.75 Å, 3 In at 2.30 Å
Volume 251.3 Å³ per formula unit, formation energy -1.700 eV/atom